Relaxed crystal structures (computed, machine-learned potential, ±5 kJ/mol per atom)

### NaSrH18PSO12
Space group P2_13 (No. 198), 136 atoms in the conventional cell
Cell: a = 10.828 Å
Na ×4 at 0.4383 0.9383 0.5617; neighbours 6 O at 2.43–2.45 Å
Sr ×4 at 0.1898 0.8102 0.3102; neighbours 9 O at 2.59–2.79 Å
P ×4 at 0.6940 0.8060 0.1940; neighbours 3 O at 1.53 Å, 1 S at 2.05 Å
H ×12 at 0.2696 0.8283 0.0200; neighbours 1 O at 0.99 Å
H ×12 at 0.3894 0.8498 0.0985; neighbours 1 O at 0.97 Å
H ×12 at 0.4020 0.6846 0.6626; neighbours 1 O at 0.98 Å
H ×12 at 0.4375 0.6982 0.5228; neighbours 1 O at 0.97 Å
H ×12 at 0.0395 0.7823 0.0442; neighbours 1 O at 0.97 Å
H ×12 at 0.9468 0.8452 0.1363; neighbours 1 O at 0.98 Å
S ×4 at 0.5847 0.9153 0.0847; neighbours 1 P at 2.05 Å
O ×12 at 0.2996 0.8538 0.1022; neighbours 2 H at 0.97 Å, 1 Sr at 2.59 Å
O ×12 at 0.4645 0.7184 0.6060; neighbours 2 H at 0.97 Å, 1 Na at 2.45 Å, 1 Sr at 2.62 Å
O ×12 at 0.0332 0.8442 0.1083; neighbours 2 H at 0.97–0.98 Å, 1 Na at 2.43 Å, 1 Sr at 2.79 Å
O ×12 at 0.2197 0.8152 0.8743; neighbours 1 P at 1.53 Å
Volume 317.4 Å³ per formula unit, formation energy -4681 kJ/mol

---

### Na2SrH16P2S6O8
Space group C2/c (No. 15), 140 atoms in the conventional cell
Cell: a = 14.682 Å, b = 9.316 Å, c = 14.193 Å, β = 115.14 °
Na ×4 at 0.2500 0.7500 0.0000; neighbours 4 O at 2.33–2.35 Å, 2 S at 2.97 Å
Na ×4 at 0.5000 0.3197 0.2500; neighbours 2 O at 2.49 Å, 4 S at 2.91–2.99 Å
Sr ×4 at 0.5000 0.7537 0.2500; neighbours 8 O at 2.56–2.64 Å
P ×8 at 0.7013 0.7373 0.0422; neighbours 3 S at 2.01–2.03 Å, 1 P at 2.23 Å
H ×8 at 0.6410 0.9444 0.1959; neighbours 1 O at 0.97 Å
H ×8 at 0.6473 0.0129 0.2954; neighbours 1 O at 0.97 Å
H ×8 at 0.5660 0.5251 0.1263; neighbours 1 O at 0.98 Å
H ×8 at 0.9505 0.0084 0.0810; neighbours 1 O at 0.98 Å
H ×8 at 0.4112 0.9390 0.0510; neighbours 1 O at 0.98 Å
H ×8 at 0.4580 0.8110 0.0206; neighbours 1 O at 0.98 Å
H ×8 at 0.7774 0.2122 0.2149; neighbours 1 O at 0.98 Å
H ×8 at 0.7956 0.0692 0.1693; neighbours 1 O at 0.98 Å
S ×8 at 0.0690 0.3277 0.9496; neighbours 1 P at 2.01 Å, 1 Na at 2.91 Å
S ×8 at 0.1887 0.0243 0.0630; neighbours 1 P at 2.03 Å, 1 Na at 2.97 Å
S ×8 at 0.7776 0.8354 0.1813; neighbours 1 P at 2.03 Å, 1 Na at 2.99 Å
O ×8 at 0.5992 0.9696 0.2313; neighbours 2 H at 0.97 Å, 1 Sr at 2.56 Å
O ×8 at 0.0098 0.0295 0.1456; neighbours 2 H at 0.98 Å, 1 Na at 2.49 Å, 1 Sr at 2.60 Å
O ×8 at 0.4145 0.8338 0.0548; neighbours 2 H at 0.98 Å, 1 Na at 2.33 Å, 1 Sr at 2.62 Å
O ×8 at 0.8103 0.1720 0.1738; neighbours 2 H at 0.98 Å, 1 Na at 2.35 Å, 1 Sr at 2.64 Å
Volume 439.4 Å³ per formula unit, formation energy -3863 kJ/mol

---

### NaScH2P2O8
Space group Cc (No. 9), 112 atoms in the conventional cell
Cell: a = 10.359 Å, b = 16.320 Å, c = 9.036 Å, β = 122.83 °
Na ×4 at 0.0389 0.8278 0.6320; neighbours 7 O at 2.33–3.04 Å
Na ×4 at 0.6016 0.8113 0.7113; neighbours 6 O at 2.31–2.73 Å
Sc ×4 at 0.4706 0.8882 0.9604; neighbours 6 O at 2.00–2.12 Å
Sc ×4 at 0.4985 0.6351 0.4969; neighbours 6 O at 2.07–2.11 Å
P ×4 at 0.6570 0.5017 0.8481; neighbours 4 O at 1.52–1.58 Å
P ×4 at 0.3037 0.7254 0.6720; neighbours 4 O at 1.51–1.59 Å
P ×4 at 0.8743 0.6910 0.7475; neighbours 4 O at 1.51–1.59 Å
P ×4 at 0.6764 0.9837 0.8209; neighbours 4 O at 1.52–1.57 Å
H ×4 at 0.9135 0.5789 0.8963; neighbours 1 O at 0.98 Å
H ×4 at 0.2882 0.9384 0.5983; neighbours 1 O at 0.97 Å
H ×4 at 0.2838 0.6167 0.7904; neighbours 1 O at 0.98 Å
H ×4 at 0.8612 0.9908 0.5837; neighbours 1 O at 0.98 Å
O ×4 at 0.0886 0.9235 0.8677; neighbours 1 P at 1.52 Å, 1 Sc at 2.08 Å, 1 Na at 2.46 Å
O ×4 at 0.6857 0.5659 0.9934; neighbours 1 H at 0.97 Å, 1 P at 1.58 Å, 1 Na at 2.99 Å
O ×4 at 0.5409 0.5412 0.6730; neighbours 1 P at 1.52 Å, 1 Sc at 2.08 Å
O ×4 at 0.7046 0.6916 0.6805; neighbours 1 P at 1.52 Å, 1 Sc at 2.08 Å, 1 Na at 2.31 Å
O ×4 at 0.3112 0.9853 0.8694; neighbours 1 P at 1.53 Å, 1 Sc at 2.11 Å
O ×4 at 0.3552 0.6633 0.8302; neighbours 1 H at 0.98 Å, 1 P at 1.59 Å, 1 Na at 2.33 Å
O ×4 at 0.3197 0.8105 0.7485; neighbours 1 P at 1.52 Å, 1 Sc at 2.12 Å, 1 Na at 2.52 Å
O ×4 at 0.9602 0.6334 0.9158; neighbours 1 H at 0.98 Å, 1 P at 1.59 Å, 1 Na at 2.42 Å
O ×4 at 0.9475 0.7745 0.8112; neighbours 1 P at 1.51 Å, 1 Sc at 2.08 Å, 1 Na at 2.44 Å
O ×4 at 0.9008 0.6601 0.6090; neighbours 1 P at 1.51 Å, 1 Sc at 2.00 Å, 1 Na at 3.04 Å
O ×4 at 0.4070 0.7143 0.6030; neighbours 1 P at 1.51 Å, 1 Sc at 2.11 Å, 1 Na at 2.32 Å
O ×4 at 0.5331 0.9439 0.7973; neighbours 1 P at 1.53 Å, 1 Sc at 2.11 Å, 1 Na at 2.53 Å
O ×4 at 0.2654 0.5360 0.9948; neighbours 1 H at 0.98 Å, 1 P at 1.57 Å
O ×4 at 0.1359 0.5450 0.6755; neighbours 1 P at 1.52 Å, 1 Sc at 2.07 Å
O ×4 at 0.1364 0.7057 0.5319; neighbours 1 P at 1.53 Å, 1 Sc at 2.12 Å, 2 Na at 2.61–2.73 Å
O ×4 at 0.7834 0.9163 0.8340; neighbours 1 P at 1.52 Å, 1 Sc at 2.07 Å, 1 Na at 2.33 Å
Volume 160.5 Å³ per formula unit, formation energy -3482 kJ/mol

---

### Na4H5PSe3O16
Space group P1 (No. 1), 29 atoms in the conventional cell
Cell: a = 6.986 Å, b = 7.049 Å, c = 7.056 Å, α = 80.57 °, β = 85.43 °, γ = 79.98 °
Na ×1 at 0.0272 0.7924 0.1727; neighbours 6 O at 2.30–2.55 Å
Na ×1 at 0.3410 0.8511 0.6520; neighbours 7 O at 2.31–2.98 Å
Na ×1 at 0.6442 0.1450 0.3049; neighbours 7 O at 2.32–2.81 Å
Na ×1 at 0.9605 0.2048 0.8364; neighbours 6 O at 2.31–2.51 Å
P ×1 at 0.5472 0.7158 0.2080; neighbours 4 O at 1.47–1.58 Å
H ×1 at 0.2802 0.4852 0.9541; neighbours 1 O at 1.00 Å
H ×1 at 0.3774 0.9339 0.0013; neighbours 1 O at 0.98 Å
H ×1 at 0.4851 0.5291 0.4727; neighbours 1 O at 1.00 Å
H ×1 at 0.7147 0.5200 0.0316; neighbours 1 O at 1.01 Å
H ×1 at 0.0017 0.4738 0.4968; neighbours 1 O at 1.04 Å
Se ×1 at 0.1228 0.2532 0.2957; neighbours 4 O at 1.61–1.71 Å
Se ×1 at 0.4724 0.2729 0.7907; neighbours 4 O at 1.60–1.72 Å
Se ×1 at 0.8823 0.7481 0.7048; neighbours 4 O at 1.62–1.65 Å
O ×1 at 0.0036 0.6840 0.5085; neighbours 1 Se at 1.65 Å, 1 Na at 2.37 Å
O ×1 at 0.0199 0.8644 0.8077; neighbours 1 Se at 1.64 Å, 3 Na at 2.40–2.55 Å
O ×1 at 0.1724 0.4533 0.1672; neighbours 1 Se at 1.62 Å, 1 Na at 2.43 Å
O ×1 at 0.3128 0.1007 0.3661; neighbours 1 Se at 1.61 Å, 2 Na at 2.39–2.45 Å
O ×1 at 0.3095 0.1291 0.8300; neighbours 1 Se at 1.63 Å, 2 Na at 2.40–2.47 Å
O ×1 at 0.3473 0.4986 0.8232; neighbours 1 H at 1.00 Å, 1 Se at 1.72 Å, 1 Na at 2.57 Å
O ×1 at 0.3717 0.8040 0.0761; neighbours 1 H at 0.98 Å, 1 P at 1.58 Å, 2 Na at 2.46–2.98 Å
O ×1 at 0.4449 0.6665 0.4093; neighbours 1 H at 1.00 Å, 1 P at 1.55 Å, 1 Na at 2.31 Å
O ×1 at 0.5512 0.3165 0.5691; neighbours 1 Se at 1.61 Å, 1 Na at 2.37 Å
O ×1 at 0.6387 0.2070 0.9424; neighbours 1 Se at 1.60 Å, 2 Na at 2.31–2.53 Å
O ×1 at 0.6315 0.5106 0.1549; neighbours 1 H at 1.01 Å, 1 P at 1.56 Å, 1 Na at 2.61 Å
O ×1 at 0.6922 0.8461 0.1958; neighbours 1 P at 1.47 Å, 2 Na at 2.30–2.32 Å
O ×1 at 0.6757 0.8861 0.6540; neighbours 1 Se at 1.62 Å, 2 Na at 2.39–2.81 Å
O ×1 at 0.8511 0.5436 0.8432; neighbours 1 Se at 1.64 Å, 1 Na at 2.38 Å
O ×1 at 0.9773 0.1476 0.1957; neighbours 1 Se at 1.62 Å, 3 Na at 2.39–2.51 Å
O ×1 at 0.9978 0.3273 0.4955; neighbours 1 H at 1.04 Å, 1 Se at 1.71 Å, 1 Na at 2.43 Å
Volume 337.1 Å³ per formula unit, formation energy -4102 kJ/mol

---

### NaZn2HP2O8
Space group P-1 (No. 2), 28 atoms in the conventional cell
Cell: a = 5.098 Å, b = 8.589 Å, c = 8.737 Å, α = 96.75 °, β = 100.54 °, γ = 105.87 °
Na ×2 at 0.4111 0.1872 0.6925; neighbours 6 O at 2.37–2.61 Å
Zn ×2 at 0.7759 0.8884 0.7381; neighbours 4 O at 1.90–1.96 Å
Zn ×2 at 0.3292 0.6174 0.8921; neighbours 4 O at 1.93–2.01 Å
P ×2 at 0.9078 0.7498 0.0600; neighbours 4 O at 1.52–1.57 Å
P ×2 at 0.8432 0.2432 0.4202; neighbours 4 O at 1.52–1.58 Å
H ×2 at 0.9138 0.4276 0.6248; neighbours 1 O at 0.99 Å
O ×2 at 0.1903 0.7267 0.0508; neighbours 1 P at 1.52 Å, 1 Zn at 1.93 Å, 1 Na at 2.61 Å
O ×2 at 0.7233 0.6154 0.1288; neighbours 1 P at 1.53 Å, 1 Zn at 1.93 Å, 1 Na at 2.49 Å
O ×2 at 0.9402 0.9124 0.1625; neighbours 1 P at 1.52 Å, 1 Zn at 1.90 Å, 1 Na at 2.41 Å
O ×2 at 0.4095 0.9063 0.6519; neighbours 1 P at 1.52 Å, 1 Zn at 1.94 Å, 1 Na at 2.40 Å
O ×2 at 0.8665 0.3794 0.3214; neighbours 1 P at 1.53 Å, 1 Zn at 1.95 Å
O ×2 at 0.7931 0.3131 0.5844; neighbours 1 H at 0.99 Å, 1 P at 1.58 Å, 1 Na at 2.37 Å
O ×2 at 0.1111 0.1951 0.4495; neighbours 1 P at 1.52 Å, 1 Zn at 1.96 Å, 1 Na at 2.40 Å
O ×2 at 0.2734 0.2609 0.1086; neighbours 1 P at 1.57 Å, 2 Zn at 1.96–2.01 Å
Volume 178.0 Å³ per formula unit, formation energy -3074 kJ/mol

---

### Na6Zn3H6P4O19
Space group P2_13 (No. 198), 152 atoms in the conventional cell
Cell: a = 11.873 Å
Na ×12 at 0.8293 0.0048 0.7478; neighbours 6 O at 2.29–2.55 Å
Na ×12 at 0.9227 0.5098 0.2402; neighbours 6 O at 2.39–2.51 Å
Zn ×12 at 0.8751 0.5029 0.7410; neighbours 4 O at 1.90–1.98 Å
P ×4 at 0.0184 0.4816 0.5184; neighbours 4 O at 1.50–1.55 Å
P ×4 at 0.0312 0.5312 0.9688; neighbours 4 O at 1.51–1.55 Å
P ×4 at 0.7183 0.2817 0.7817; neighbours 4 O at 1.51–1.55 Å
P ×4 at 0.7305 0.7305 0.7305; neighbours 4 O at 1.51–1.55 Å
H ×12 at 0.0511 0.6820 0.6187; neighbours 1 O at 0.97 Å
H ×12 at 0.9262 0.7089 0.6314; neighbours 1 O at 0.98 Å
O ×4 at 0.9454 0.5546 0.4454; neighbours 1 P at 1.50 Å, 3 Na at 2.51 Å
O ×4 at 0.9579 0.4579 0.0421; neighbours 1 P at 1.51 Å, 3 Na at 2.47 Å
O ×4 at 0.7916 0.2084 0.7084; neighbours 1 P at 1.51 Å, 3 Na at 2.50 Å
O ×4 at 0.8040 0.8040 0.8040; neighbours 1 P at 1.51 Å, 3 Na at 2.49 Å
O ×12 at 0.9509 0.4276 0.6163; neighbours 1 P at 1.55 Å, 1 Zn at 1.95 Å, 1 Na at 2.29 Å
O ×12 at 0.7992 0.6351 0.6733; neighbours 1 P at 1.55 Å, 1 Zn at 1.98 Å, 1 Na at 2.39 Å
O ×12 at 0.7569 0.4060 0.7873; neighbours 1 P at 1.55 Å, 1 Zn at 1.90 Å, 2 Na at 2.42 Å
O ×12 at 0.9840 0.5506 0.8486; neighbours 1 P at 1.55 Å, 1 Zn at 1.90 Å, 2 Na at 2.37–2.55 Å
O ×12 at 0.9997 0.7453 0.6271; neighbours 2 H at 0.97 Å, 2 Na at 2.40–2.43 Å
Volume 418.4 Å³ per formula unit, formation energy -7848 kJ/mol

---

### Na4ZnH12P6O24
Space group P-1 (No. 2), 47 atoms in the conventional cell
Cell: a = 7.336 Å, b = 9.065 Å, c = 9.194 Å, α = 64.26 °, β = 74.39 °, γ = 71.69 °
Na ×2 at 0.1472 0.6584 0.0925; neighbours 6 O at 2.32–2.48 Å
Na ×2 at 0.3683 0.2808 0.9784; neighbours 5 O at 2.31–2.46 Å
Zn ×1 at 0.0000 0.5000 0.5000; neighbours 6 O at 2.05–2.11 Å
P ×2 at 0.1482 0.6239 0.7141; neighbours 4 O at 1.48–1.59 Å
P ×2 at 0.3120 0.7418 0.3711; neighbours 4 O at 1.48–1.60 Å
P ×2 at 0.0410 0.0670 0.2448; neighbours 4 O at 1.48–1.61 Å
H ×2 at 0.7412 0.0287 0.0052; neighbours 1 O at 0.97 Å
H ×2 at 0.7114 0.0820 0.1469; neighbours 1 O at 0.98 Å
H ×2 at 0.6770 0.7105 0.4139; neighbours 1 O at 0.98 Å
H ×2 at 0.8025 0.8139 0.4251; neighbours 1 O at 0.98 Å
H ×2 at 0.6582 0.6574 0.7072; neighbours 1 O at 0.97 Å
H ×2 at 0.5206 0.3925 0.1690; neighbours 1 O at 0.97 Å
O ×2 at 0.3165 0.6723 0.5629; neighbours 2 P at 1.59 Å
O ×2 at 0.9854 0.7945 0.6817; neighbours 2 P at 1.59 Å
O ×2 at 0.2300 0.5751 0.8638; neighbours 1 P at 1.48 Å, 2 Na at 2.39 Å
O ×2 at 0.0596 0.5018 0.7049; neighbours 1 P at 1.49 Å, 1 Zn at 2.05 Å, 1 Na at 2.32 Å
O ×2 at 0.2162 0.9361 0.3363; neighbours 2 P at 1.59 Å
O ×2 at 0.1779 0.6664 0.3424; neighbours 1 P at 1.49 Å, 1 Zn at 2.10 Å, 1 Na at 2.40 Å
O ×2 at 0.5155 0.7242 0.2884; neighbours 1 P at 1.48 Å, 1 Na at 2.39 Å
O ×2 at 0.1142 0.1395 0.0661; neighbours 1 P at 1.49 Å, 2 Na at 2.36–2.48 Å
O ×2 at 0.1366 0.9994 0.7003; neighbours 1 P at 1.48 Å
O ×2 at 0.3266 0.8780 0.9602; neighbours 2 H at 0.97 Å, 2 Na at 2.31–2.42 Å
O ×2 at 0.7611 0.7067 0.4828; neighbours 2 H at 0.98 Å, 1 Zn at 2.11 Å
O ×2 at 0.3877 0.3886 0.1760; neighbours 2 H at 0.97 Å, 2 Na at 2.46 Å
Volume 516.6 Å³ per formula unit, formation energy -8915 kJ/mol

---

### Na6PdH2S4O14
Space group I4_1/a (No. 88), 216 atoms in the conventional cell, origin choice 2
Cell: a = 16.338 Å, c = 10.664 Å
Na ×16 at 0.3088 0.2722 0.1302; neighbours 6 O at 2.32–2.65 Å
Na ×16 at 0.4194 0.4517 0.0964; neighbours 7 O at 2.33–2.78 Å
Na ×16 at 0.3792 0.0514 0.1851; neighbours 6 O at 2.27–3.03 Å
H ×16 at 0.2206 0.9943 0.2848; neighbours 1 O at 0.97 Å
Pd ×4 at 0.0000 0.2500 0.1250; neighbours 4 S at 2.30 Å
Pd ×4 at 0.0000 0.2500 0.6250
S ×16 at 0.0598 0.1235 0.1525; neighbours 3 O at 1.48 Å, 1 Pd at 2.30 Å
S ×16 at 0.1083 0.1612 0.6616; neighbours 3 O at 1.47–1.50 Å
O ×16 at 0.0821 0.0811 0.0335; neighbours 1 S at 1.49 Å, 3 Na at 2.31–2.65 Å
O ×16 at 0.0030 0.0681 0.2220; neighbours 1 S at 1.49 Å, 3 Na at 2.27–2.36 Å
O ×16 at 0.1333 0.1339 0.2327; neighbours 1 S at 1.48 Å, 2 Na at 2.32–2.45 Å
O ×16 at 0.1486 0.1356 0.5417; neighbours 1 S at 1.50 Å, 3 Na at 2.33–2.78 Å
O ×16 at 0.0778 0.0883 0.7282; neighbours 1 S at 1.47 Å, 3 Na at 2.35–3.03 Å
O ×16 at 0.1699 0.2027 0.7420; neighbours 1 S at 1.49 Å, 3 Na at 2.36–2.43 Å
O ×16 at 0.2174 0.9853 0.3750; neighbours 1 H at 0.97 Å, 2 Na at 2.41–2.48 Å
Volume 355.8 Å³ per formula unit, formation energy -4017 kJ/mol